# Crystal structure (calculated, ±0.05 eV per atom)

### Mg6BSn
Space group Pm (No. 6), 8 atoms in the conventional cell
Cell: a = 5.871 Å, b = 4.264 Å, c = 7.531 Å, β = 112.88 °
Mg ×1 at 0.9932 0.0000 0.2361
Mg ×1 at 0.4045 0.0000 0.1342
Mg ×1 at 0.8110 0.0000 0.5625
Mg ×1 at 0.7172 0.5000 0.9330
Mg ×1 at 0.1464 0.5000 0.8303
Mg ×1 at 0.4048 0.5000 0.4540
Sn ×1 at 0.3836 0.0000 0.7132
B ×1 at 0.1392 0.5000 0.1367
Volume 173.7 Å³ per formula unit, formation energy 0.98 eV per formula unit